# RPrIn2 (Fm-3m), R = La, Pm, Sm, Ho and Lu (computed, ±1.2 kcal/mol per atom)

compound  a (Å)  R–In distance (Å)  energy of formation (kcal/mol)
LaPrIn2   7.762  3.36               −56
PmPrIn2   7.633  3.31               −57
SmPrIn2   7.625  3.30               −57
HoPrIn2   7.539  3.26               −56
LuPrIn2   7.489  3.24               −52